Crystal structures (computed, from a machine-learned potential, ±5 kJ/mol per atom)

### NaYB4H16
Space group C222_1 (No. 20), 88 atoms in the conventional cell
Cell: a = 8.389 Å, b = 11.962 Å, c = 8.852 Å
Na ×4 at 0.0421 0.0000 0.5000; neighbours 10 H at 2.29–2.71 Å, 4 B at 2.83–2.92 Å
Y ×4 at 0.5000 0.8522 0.2500; neighbours 12 H at 2.27–2.35 Å, 4 B at 2.45–2.46 Å
B ×8 at 0.5026 0.2661 0.5244; neighbours 4 H at 1.20–1.24 Å, 1 Y at 2.45 Å, 1 Na at 2.83 Å
B ×8 at 0.2593 0.0300 0.7553; neighbours 4 H at 1.20–1.23 Å, 1 Y at 2.46 Å, 1 Na at 2.92 Å
H ×8 at 0.5034 0.3220 0.4125; neighbours 1 B at 1.20 Å, 1 Na at 2.29 Å
H ×8 at 0.5313 0.1678 0.4942; neighbours 1 B at 1.23 Å, 1 Y at 2.29 Å
H ×8 at 0.3728 0.2687 0.5902; neighbours 1 B at 1.24 Å, 1 Y at 2.29 Å
H ×8 at 0.3958 0.2955 0.8825; neighbours 1 B at 1.24 Å, 1 Y at 2.29 Å, 1 Na at 2.71 Å
H ×8 at 0.1398 0.9751 0.7624; neighbours 1 B at 1.20 Å, 2 Na at 2.48–2.62 Å
H ×8 at 0.2331 0.1290 0.7826; neighbours 1 B at 1.23 Å, 1 Y at 2.27 Å
H ×8 at 0.3209 0.0262 0.6288; neighbours 1 B at 1.23 Å, 1 Y at 2.35 Å, 1 Na at 2.62 Å
H ×8 at 0.3606 0.9967 0.8448; neighbours 1 B at 1.23 Å, 1 Y at 2.31 Å
Volume 222.1 Å³ per formula unit, formation energy -669 kJ/mol

---

### Na3ZnSnP3O12
Space group Cc (No. 9), 240 atoms in the conventional cell
Cell: a = 15.266 Å, b = 8.805 Å, c = 21.592 Å, β = 90.42 °
Na ×4 at 0.0170 0.9570 0.5029; neighbours 7 O at 2.24–2.98 Å
Na ×4 at 0.1649 0.5172 0.1747; neighbours 6 O at 2.37–2.51 Å
Na ×4 at 0.3362 0.9994 0.8399; neighbours 6 O at 2.36–2.59 Å
Na ×4 at 0.3146 0.6798 0.7573; neighbours 7 O at 2.28–2.77 Å
Na ×4 at 0.0036 0.6339 0.7566; neighbours 8 O at 2.33–3.02 Å
Na ×4 at 0.3388 0.6861 0.4227; neighbours 8 O at 2.27–2.91 Å
Na ×4 at 0.1766 0.1458 0.4136; neighbours 8 O at 2.31–2.95 Å
Na ×4 at 0.0109 0.6946 0.0766; neighbours 7 O at 2.34–2.58 Å
Na ×4 at 0.3360 0.6399 0.0881; neighbours 7 O at 2.28–2.75 Å
Zn ×4 at 0.0002 0.0043 0.6459; neighbours 6 O at 1.94–2.29 Å
Zn ×4 at 0.1657 0.4986 0.3170; neighbours 6 O at 1.94–2.18 Å
Zn ×4 at 0.3333 0.0015 0.9834; neighbours 6 O at 1.96–2.19 Å
Sn ×4 at 0.0030 0.0020 0.3491; neighbours 6 O at 1.98–2.08 Å
Sn ×4 at 0.1655 0.4897 0.0203; neighbours 6 O at 1.99–2.08 Å
Sn ×4 at 0.3323 0.9991 0.6840; neighbours 6 O at 1.99–2.08 Å
P ×4 at 0.3532 0.3474 0.7472; neighbours 4 O at 1.51–1.57 Å
P ×4 at 0.1476 0.8562 0.7488; neighbours 4 O at 1.49–1.57 Å
P ×4 at 0.4985 0.7931 0.7430; neighbours 4 O at 1.50–1.58 Å
P ×4 at 0.0182 0.3467 0.4150; neighbours 4 O at 1.50–1.58 Å
P ×4 at 0.3176 0.3516 0.4154; neighbours 4 O at 1.50–1.57 Å
P ×4 at 0.1639 0.7895 0.4175; neighbours 4 O at 1.50–1.56 Å
P ×4 at 0.1851 0.8541 0.0755; neighbours 4 O at 1.50–1.57 Å
P ×4 at 0.4822 0.8685 0.0886; neighbours 4 O at 1.50–1.57 Å
P ×4 at 0.3298 0.3017 0.0800; neighbours 4 O at 1.50–1.56 Å
O ×4 at 0.3935 0.4049 0.6880; neighbours 1 P at 1.51 Å, 1 Zn at 2.07 Å, 1 Na at 2.36 Å
O ×4 at 0.0879 0.9085 0.6985; neighbours 1 P at 1.49 Å, 1 Zn at 1.94 Å, 1 Na at 3.02 Å
O ×4 at 0.0036 0.2224 0.6797; neighbours 1 P at 1.50 Å, 1 Zn at 2.06 Å, 1 Na at 2.35 Å
O ×4 at 0.1150 0.0855 0.3131; neighbours 1 P at 1.57 Å, 1 Sn at 2.02 Å, 1 Na at 2.42 Å
O ×4 at 0.4202 0.6411 0.3027; neighbours 1 P at 1.57 Å, 1 Sn at 2.02 Å, 2 Na at 2.56–2.91 Å
O ×4 at 0.4773 0.3308 0.2920; neighbours 1 P at 1.56 Å, 1 Sn at 1.98 Å, 1 Na at 2.59 Å
O ×4 at 0.0595 0.4013 0.3562; neighbours 1 P at 1.50 Å, 1 Zn at 2.02 Å, 1 Na at 2.33 Å
O ×4 at 0.2570 0.3553 0.3594; neighbours 1 P at 1.52 Å, 1 Zn at 2.09 Å, 2 Na at 2.40–2.51 Å
O ×4 at 0.1877 0.6674 0.3725; neighbours 1 P at 1.50 Å, 1 Zn at 1.94 Å, 1 Na at 2.55 Å
O ×4 at 0.2726 0.5694 0.9723; neighbours 1 P at 1.57 Å, 1 Sn at 2.06 Å, 2 Na at 2.69–2.75 Å
O ×4 at 0.0742 0.6117 0.9733; neighbours 1 P at 1.56 Å, 1 Sn at 2.03 Å, 2 Na at 2.54–2.95 Å
O ×4 at 0.1499 0.2849 0.9824; neighbours 1 P at 1.56 Å, 1 Sn at 1.99 Å, 1 Na at 2.98 Å
O ×4 at 0.2251 0.8962 0.0145; neighbours 1 P at 1.50 Å, 1 Zn at 2.01 Å, 1 Na at 2.33 Å
O ×4 at 0.4271 0.9534 0.0425; neighbours 1 P at 1.50 Å, 1 Zn at 1.96 Å, 1 Na at 2.58 Å
O ×4 at 0.3235 0.2123 0.0212; neighbours 1 P at 1.50 Å, 1 Zn at 2.03 Å, 1 Na at 2.32 Å
O ×4 at 0.4480 0.0856 0.6544; neighbours 1 P at 1.57 Å, 1 Sn at 2.03 Å, 1 Na at 2.40 Å
O ×4 at 0.2513 0.1168 0.6294; neighbours 1 P at 1.56 Å, 1 Sn at 1.99 Å, 1 Na at 2.66 Å
O ×4 at 0.3264 0.7990 0.6390; neighbours 1 P at 1.55 Å, 1 Sn at 2.01 Å, 1 Na at 2.77 Å
O ×4 at 0.4812 0.3015 0.5811; neighbours 1 P at 1.51 Å, 2 Na at 2.24–2.28 Å, 1 Zn at 2.29 Å
O ×4 at 0.0959 0.0756 0.5829; neighbours 1 P at 1.51 Å, 1 Zn at 2.10 Å, 2 Na at 2.34–2.41 Å
O ×4 at 0.4127 0.6012 0.5796; neighbours 1 P at 1.53 Å, 1 Zn at 2.13 Å, 3 Na at 2.34–2.63 Å
O ×4 at 0.0207 0.1673 0.4169; neighbours 1 P at 1.58 Å, 1 Sn at 2.08 Å, 3 Na at 2.39–2.79 Å
O ×4 at 0.4006 0.4515 0.4067; neighbours 1 P at 1.55 Å, 1 Sn at 2.05 Å, 2 Na at 2.30–2.72 Å
O ×4 at 0.0753 0.8720 0.4069; neighbours 1 P at 1.55 Å, 1 Sn at 2.02 Å, 2 Na at 2.38–2.87 Å
O ×4 at 0.1548 0.3165 0.2492; neighbours 1 P at 1.53 Å, 1 Zn at 2.18 Å, 3 Na at 2.36–2.44 Å
O ×4 at 0.2694 0.5666 0.2586; neighbours 1 P at 1.51 Å, 1 Zn at 2.12 Å, 2 Na at 2.28–2.45 Å
O ×4 at 0.0772 0.6094 0.2569; neighbours 1 P at 1.51 Å, 1 Zn at 2.11 Å, 2 Na at 2.37–2.42 Å
O ×4 at 0.1754 0.6767 0.0788; neighbours 1 P at 1.57 Å, 1 Sn at 2.08 Å, 3 Na at 2.48–2.52 Å
O ×4 at 0.0762 0.4364 0.0875; neighbours 1 P at 1.55 Å, 1 Sn at 2.05 Å, 2 Na at 2.42–2.49 Å
O ×4 at 0.2508 0.4127 0.0862; neighbours 1 P at 1.56 Å, 1 Sn at 2.04 Å, 2 Na at 2.39–2.50 Å
O ×4 at 0.3424 0.8113 0.9272; neighbours 1 P at 1.50 Å, 1 Zn at 2.07 Å, 2 Na at 2.51–2.57 Å
O ×4 at 0.4241 0.1027 0.9198; neighbours 1 P at 1.51 Å, 1 Zn at 2.15 Å, 2 Na at 2.27–2.36 Å
O ×4 at 0.2375 0.0937 0.9173; neighbours 1 P at 1.52 Å, 1 Zn at 2.19 Å, 3 Na at 2.31–2.48 Å
O ×4 at 0.3380 0.1731 0.7465; neighbours 1 P at 1.55 Å, 1 Sn at 2.04 Å, 2 Na at 2.53–2.56 Å
O ×4 at 0.2424 0.9201 0.7450; neighbours 1 P at 1.56 Å, 1 Sn at 2.03 Å, 2 Na at 2.40–2.59 Å
O ×4 at 0.4136 0.8947 0.7487; neighbours 1 P at 1.58 Å, 1 Sn at 2.08 Å, 3 Na at 2.43–2.52 Å
Volume 241.9 Å³ per formula unit, formation energy -4642 kJ/mol

---

### Ba2LaTaO6
Space group C2/m (No. 12), 20 atoms in the conventional cell
Cell: a = 10.487 Å, b = 6.065 Å, c = 6.142 Å, β = 125.17 °
Ba ×4 at 0.2480 0.0000 0.2413; neighbours 12 O at 2.68–3.48 Å
La ×2 at 0.5000 0.5000 0.5000; neighbours 6 O at 2.37 Å
Ta ×2 at 0.5000 0.0000 0.0000; neighbours 6 O at 2.00 Å
O ×8 at 0.4597 0.2313 0.1849; neighbours 1 Ta at 2.00 Å, 1 La at 2.37 Å, 4 Ba at 2.77–3.37 Å
O ×4 at 0.7735 0.5000 0.7005; neighbours 1 Ta at 2.00 Å, 1 La at 2.38 Å, 4 Ba at 2.68–3.48 Å
Volume 159.7 Å³ per formula unit, formation energy -3299 kJ/mol

---

### NaMnO2
Space group Cmcm (No. 63), 16 atoms in the conventional cell
Cell: a = 2.858 Å, b = 5.575 Å, c = 10.719 Å
Na ×4 at 0.0000 0.3040 0.2500; neighbours 6 O at 2.35–2.41 Å
Mn ×4 at 0.5000 0.5000 0.5000; neighbours 6 O at 1.93–2.34 Å
O ×8 at 0.5000 0.1275 0.3985; neighbours 3 Mn at 1.93–2.34 Å, 3 Na at 2.35–2.41 Å
Volume 42.7 Å³ per formula unit, formation energy -794 kJ/mol